# Lowest-energy products of mixtures of solids, 0 K (computed)

XeF4 + HfF4: no products of lower energy found
Np2O5 + GeO2: no products of lower energy found
Ga2Se3 + PdSe2: no products of lower energy found
2 TmCl3 + Pm ⟶ PmCl2 + 2 TmCl2   -148 ± 17 kJ/mol
SrI2 + NdI3: no products of lower energy found
Lu2O3 + Sr: no products of lower energy found
NiSe + HgSe: no products of lower energy found
SrTe + Y2Te3: no products of lower energy found
IrSe2 + 4 K ⟶ Ir + 2 K2Se   -629 ± 30 kJ/mol
GeCl4 + 2 Tl ⟶ TlCl + TlGeCl3   -143 ± 13 kJ/mol

---

BF3 + NdF3: no products of lower energy found
4 AgF + Th → 4 Ag + ThF4   -13.45 ± 0.18 eV
3 ZnF2 + 2 Dy → 3 Zn + 2 DyF3   -11.21 ± 0.2 eV
6 La2O3 + 13 IrO2 → Ir + 4 La3Ir3O11   -2.40 ± 0.8 eV
EuN + Ge3N4: no products of lower energy found
PdTe + MgTe: no products of lower energy found
TlBr3 + Zn → TlBr + ZnBr2   -2.94 ± 0.1 eV
3 PbS2 + 4 Y → 3 Pb + 2 Y2S3   -21.60 ± 0.4 eV

---

3 RuS2 + 4 Sm ⟶ 3 Ru + 2 Sm2S3   -17.58 ± 0.4 eV
Hg2Br2 + LaBr3: no products of lower energy found
AsI3 + CsI: no products of lower energy found
TlF3 + Sm ⟶ Tl + SmF3   -9.93 ± 0.1 eV
CrI3 + TbI3: no products of lower energy found
MgCl2 + Sm ⟶ Mg + SmCl2   -1.64 ± 0.08 eV
US3 + 2 Pr ⟶ 2 PrS + US   -7.32 ± 0.5 eV
2 CoF3 + 3 Fe ⟶ 2 Co + 3 FeF2   -5.88 ± 0.2 eV

---

2 Bi2Te3 + 3 Pu = 4 Bi + 3 PuTe2   −947 ± 50 kJ/mol
TiCl4 + PCl3: no products of lower energy found
2 AcI3 + 3 Tm = 2 Ac + 3 TmI2   −117 ± 20 kJ/mol

---

PrI3 + Ni: no products of lower energy found
SrF2 + Pd: no products of lower energy found

---

2 SiSe2 + 2 Pb ⟶ Si + Pb2SiSe4
Formation energies (kJ/mol): SiSe2 -151.4; Pb 0.0; Si 0.0; Pb2SiSe4 -354.1.
ΔE = 1×(0.0) + 1×(-354.1) − 2×(-151.4) − 2×(0.0) ≈ -51 ± 30 kJ/mol

MnSe + WSe2: no products of lower energy found

MoCl6 + PmCl3: no products of lower energy found

LuF3 + Fe: no products of lower energy found

PdSe + Pr2Se3: no products of lower energy found

PrI3 + InI3: no products of lower energy found

CdI2 + BaI2: no products of lower energy found

3 PdCl2 + 2 Al ⟶ 3 Pd + 2 AlCl3
Formation energies (kJ/mol): PdCl2 -180.2935; Al 0.0000; Pd 0.0000; AlCl3 -710.6878.
ΔE = 3×(0.0000) + 2×(-710.6878) − 3×(-180.2935) − 2×(0.0000) ≈ -880 ± 20 kJ/mol